Crystal structures (computed, from a machine-learned potential, ±0.03 eV/atom)

Li6FeSn3P6O24
Space group P1 (No. 1), 40 atoms in the conventional cell
Cell: a = 8.520 Å, b = 8.535 Å, c = 8.684 Å, α = 92.09 °, β = 117.23 °, γ = 115.91 °
Li ×1 at 0.9292 0.8668 0.9384; neighbours 5 O at 1.98–2.27 Å
Li ×1 at 0.2817 0.6045 0.7171; neighbours 4 O at 1.91–2.14 Å
Li ×1 at 0.7978 0.4134 0.3104; neighbours 4 O at 1.94–2.08 Å
Li ×1 at 0.2631 0.2328 0.1597; neighbours 4 O at 1.91–2.40 Å
Li ×1 at 0.9739 0.1000 0.6999; neighbours 4 O at 1.97–2.09 Å
Li ×1 at 0.0942 0.7383 0.8720; neighbours 4 O at 1.92–2.28 Å
Fe ×1 at 0.4149 0.2450 0.8616; neighbours 4 O at 1.95–2.13 Å
Sn ×1 at 0.7156 0.8817 0.1571; neighbours 6 O at 1.99–2.05 Å
Sn ×1 at 0.3253 0.6552 0.3948; neighbours 6 O at 1.98–2.08 Å
Sn ×1 at 0.6560 0.3300 0.5970; neighbours 4 O at 2.20–2.53 Å
P ×1 at 0.8735 0.6077 0.1048; neighbours 4 O at 1.50–1.55 Å
P ×1 at 0.1609 0.2483 0.4511; neighbours 4 O at 1.52–1.56 Å
P ×1 at 0.5998 0.9892 0.7692; neighbours 4 O at 1.51–1.56 Å
P ×1 at 0.4285 0.0088 0.2142; neighbours 4 O at 1.51–1.54 Å
P ×1 at 0.7802 0.7308 0.5304; neighbours 4 O at 1.52–1.55 Å
P ×1 at 0.2669 0.4914 0.9802; neighbours 4 O at 1.52–1.55 Å
O ×1 at 0.2764 0.5195 0.1610; neighbours 1 P at 1.54 Å, 1 Sn at 2.07 Å, 1 Li at 2.40 Å
O ×1 at 0.3958 0.8889 0.3347; neighbours 1 P at 1.52 Å, 1 Sn at 1.98 Å
O ×1 at 0.9029 0.7930 0.1775; neighbours 1 P at 1.55 Å, 1 Sn at 1.99 Å, 1 Li at 2.27 Å
O ×1 at 0.5798 0.6451 0.5344; neighbours 1 P at 1.55 Å, 1 Sn at 1.99 Å
O ×1 at 0.0303 0.5803 0.2672; neighbours 1 P at 1.55 Å, 1 Sn at 1.99 Å, 1 Li at 2.08 Å
O ×1 at 0.6726 0.4452 0.0665; neighbours 1 P at 1.53 Å, 1 Fe at 1.96 Å, 1 Li at 1.98 Å
O ×1 at 0.9366 0.1448 0.2913; neighbours 1 P at 1.54 Å, 1 Sn at 2.01 Å
O ×1 at 0.2163 0.4497 0.5028; neighbours 1 P at 1.56 Å, 1 Li at 1.94 Å, 1 Sn at 2.08 Å
O ×1 at 0.4010 0.8039 0.6355; neighbours 1 P at 1.56 Å, 1 Li at 1.91 Å, 1 Sn at 2.06 Å
O ×1 at 0.4942 0.9393 0.1011; neighbours 1 P at 1.54 Å, 1 Sn at 2.01 Å
O ×1 at 0.2336 0.0035 0.0804; neighbours 1 P at 1.51 Å, 3 Li at 1.92–2.28 Å
O ×1 at 0.7528 0.8411 0.3946; neighbours 1 P at 1.53 Å, 1 Sn at 2.01 Å
O ×1 at 0.1781 0.1807 0.6146; neighbours 1 P at 1.52 Å, 1 Fe at 1.99 Å, 1 Li at 2.05 Å
O ×1 at 0.7278 0.9395 0.9340; neighbours 1 P at 1.56 Å, 1 Li at 2.05 Å, 1 Sn at 2.05 Å
O ×1 at 0.5335 0.1094 0.8217; neighbours 1 P at 1.51 Å, 1 Fe at 1.95 Å
O ×1 at 0.5993 0.2053 0.3371; neighbours 1 P at 1.54 Å, 1 Li at 1.96 Å, 1 Sn at 2.20 Å
O ×1 at 0.8060 0.5738 0.4816; neighbours 1 P at 1.52 Å, 1 Li at 1.94 Å, 1 Sn at 2.44 Å
O ×1 at 0.9553 0.8599 0.7188; neighbours 1 P at 1.52 Å, 3 Li at 2.00–2.02 Å
O ×1 at 0.4707 0.6280 0.9945; neighbours 1 P at 1.55 Å, 1 Sn at 2.04 Å, 1 Li at 2.14 Å
O ×1 at 0.1070 0.5152 0.8237; neighbours 1 P at 1.52 Å, 2 Li at 1.99 Å
O ×1 at 0.3024 0.2391 0.3948; neighbours 1 P at 1.52 Å, 1 Li at 1.91 Å, 1 Sn at 2.40 Å
O ×1 at 0.2352 0.2990 0.9385; neighbours 1 P at 1.54 Å, 2 Li at 1.96–2.09 Å, 1 Fe at 2.13 Å
O ×1 at 0.7298 0.0804 0.6897; neighbours 1 P at 1.52 Å, 1 Li at 1.97 Å, 1 Sn at 2.53 Å
O ×1 at 0.9013 0.6204 0.9463; neighbours 1 P at 1.50 Å, 2 Li at 1.92–2.02 Å
Volume 482.5 Å³ per formula unit, formation energy -2.382 eV/atom

Li8Fe7SnP12O48
Space group P1 (No. 1), 76 atoms in the conventional cell
Cell: a = 8.473 Å, b = 8.575 Å, c = 12.025 Å, α = 89.97 °, β = 89.33 °, γ = 89.49 °
Li: neighbours 4 O at 1.86–2.04 Å
Fe: neighbours 6 O at 1.82–2.17 Å
Sn: neighbours 6 O at 1.97–2.03 Å
P: neighbours 4 O at 1.49–1.58 Å
O: neighbours 1 P at 1.49–1.58 Å, 0 to 1 Fe at 1.82–2.17 Å, 0 to 1 Li at 1.86–2.04 Å, 0 to 1 Sn at 1.97–2.03 Å
Volume 873.6 Å³ per formula unit, formation energy -2.284 eV/atom

Li4Fe3TiSn2P6O24
Space group P1 (No. 1), 40 atoms in the conventional cell
Cell: a = 8.317 Å, b = 8.388 Å, c = 9.127 Å, α = 116.04 °, β = 91.32 °, γ = 118.93 °
Li ×1 at 0.1942 0.7725 0.6556; neighbours 4 O at 1.87–2.32 Å
Li ×1 at 0.7074 0.0703 0.1533; neighbours 4 O at 1.91–2.11 Å
Li ×1 at 0.3528 0.4612 0.1716; neighbours 4 O at 1.92–2.09 Å
Li ×1 at 0.1079 0.8137 0.1655; neighbours 4 O at 1.92–2.08 Å
Ti ×1 at 0.1518 0.2924 0.4537; neighbours 6 O at 1.92–2.02 Å
Fe ×1 at 0.8209 0.6680 0.5240; neighbours 6 O at 1.93–2.48 Å
Fe ×1 at 0.6695 0.3606 0.0074; neighbours 5 O at 2.05–2.35 Å
Fe ×1 at 0.3510 0.6919 0.0374; neighbours 6 O at 2.01–2.14 Å
Sn ×1 at 0.9636 0.9489 0.9232; neighbours 3 O at 2.14–2.18 Å
Sn ×1 at 0.5464 0.0861 0.5803; neighbours 3 O at 2.13–2.23 Å
P ×1 at 0.9655 0.5138 0.7641; neighbours 4 O at 1.51–1.55 Å
P ×1 at 0.5393 0.7819 0.7414; neighbours 4 O at 1.51–1.55 Å
P ×1 at 0.7672 0.8169 0.2633; neighbours 4 O at 1.50–1.57 Å
P ×1 at 0.4547 0.2136 0.2649; neighbours 4 O at 1.51–1.58 Å
P ×1 at 0.0470 0.5051 0.2666; neighbours 4 O at 1.51–1.56 Å
P ×1 at 0.2531 0.2099 0.7663; neighbours 4 O at 1.51–1.56 Å
O ×1 at 0.8440 0.3267 0.1372; neighbours 1 P at 1.55 Å, 1 Li at 1.96 Å, 1 Fe at 2.05 Å
O ×1 at 0.8342 0.6900 0.1302; neighbours 1 P at 1.55 Å, 1 Li at 1.94 Å, 1 Fe at 2.08 Å
O ×1 at 0.8821 0.6313 0.7354; neighbours 1 P at 1.55 Å, 1 Sn at 2.16 Å, 1 Fe at 2.17 Å
O ×1 at 0.4689 0.3049 0.1483; neighbours 1 P at 1.54 Å, 1 Li at 1.92 Å, 1 Fe at 2.13 Å
O ×1 at 0.0335 0.4310 0.6099; neighbours 1 P at 1.53 Å, 1 Ti at 2.02 Å, 1 Li at 2.32 Å
O ×1 at 0.8090 0.3310 0.7832; neighbours 1 P at 1.55 Å, 1 Sn at 2.13 Å, 1 Fe at 2.35 Å
O ×1 at 0.7429 0.8579 0.7220; neighbours 1 P at 1.54 Å, 1 Sn at 2.14 Å, 1 Fe at 2.18 Å
O ×1 at 0.4774 0.9253 0.7311; neighbours 1 P at 1.55 Å, 1 Li at 1.97 Å, 1 Sn at 2.23 Å
O ×1 at 0.7987 0.8248 0.4292; neighbours 1 P at 1.50 Å, 1 Fe at 1.93 Å
O ×1 at 0.4635 0.2644 0.7894; neighbours 1 P at 1.56 Å, 1 Fe at 2.15 Å, 1 Sn at 2.21 Å
O ×1 at 0.8886 0.0519 0.3018; neighbours 1 P at 1.57 Å, 1 Ti at 1.98 Å, 1 Li at 2.11 Å
O ×1 at 0.6076 0.3735 0.4368; neighbours 1 P at 1.51 Å, 1 Fe at 1.96 Å
O ×1 at 0.3956 0.5558 0.5911; neighbours 1 P at 1.53 Å, 1 Ti at 1.92 Å
O ×1 at 0.1269 0.9865 0.7447; neighbours 1 P at 1.55 Å, 1 Li at 1.98 Å, 1 Sn at 2.18 Å, 1 Fe at 2.48 Å
O ×1 at 0.5561 0.7265 0.1920; neighbours 1 P at 1.52 Å, 1 Li at 1.96 Å, 1 Fe at 2.01 Å
O ×1 at 0.1862 0.1961 0.6009; neighbours 1 P at 1.53 Å, 1 Ti at 1.92 Å
O ×1 at 0.4634 0.0187 0.1819; neighbours 1 P at 1.51 Å, 1 Li at 1.91 Å, 1 Fe at 2.10 Å
O ×1 at 0.2514 0.1423 0.2975; neighbours 1 P at 1.58 Å, 1 Ti at 1.95 Å, 1 Li at 2.08 Å
O ×1 at 0.1759 0.6419 0.2002; neighbours 1 P at 1.51 Å, 1 Li at 1.92 Å, 1 Fe at 2.14 Å
O ×1 at 0.0363 0.6449 0.4371; neighbours 1 P at 1.52 Å, 1 Li at 1.87 Å, 1 Fe at 2.04 Å
O ×1 at 0.5512 0.7987 0.9136; neighbours 1 P at 1.51 Å, 1 Li at 2.07 Å, 1 Fe at 2.09 Å
O ×1 at 0.1445 0.3992 0.2988; neighbours 1 P at 1.56 Å, 1 Ti at 1.99 Å, 1 Li at 2.09 Å
O ×1 at 0.2380 0.3645 0.9225; neighbours 1 P at 1.51 Å, 1 Li at 2.07 Å, 1 Fe at 2.11 Å
O ×1 at 0.1318 0.6823 0.9266; neighbours 1 P at 1.51 Å, 1 Fe at 2.01 Å, 1 Li at 2.03 Å
Volume 477.7 Å³ per formula unit, formation energy -2.389 eV/atom